Relaxed crystal structures (calculated, from a machine-learned potential, ±1.5 kcal/mol per atom)

NdPu3
Space group Cmcm (No. 63), 16 atoms in the conventional cell
Cell: a = 6.878 Å, b = 11.893 Å, c = 5.549 Å
Nd ×4; neighbours 12 Pu at 3.43 Å, 6 Nd at 4.82–4.85 Å
Pu ×8; neighbours 8 Pu at 3.35–3.53 Å, 4 Nd at 3.43 Å
Pu ×4; neighbours 8 Pu at 3.36–3.51 Å, 4 Nd at 3.44 Å
Volume 113.5 Å³ per formula unit, formation energy 5 kcal/mol

Li9Co5Mn2O16
Space group C2 (No. 5), 64 atoms in the conventional cell
Cell: a = 9.933 Å, b = 11.246 Å, c = 4.853 Å, β = 109.33 °
Li ×4; neighbours 6 O at 1.98–2.17 Å
Li ×4; neighbours 6 O at 1.93–2.19 Å
Li ×4; neighbours 6 O at 1.98–2.23 Å
Li ×4; neighbours 6 O at 1.95–2.11 Å
Li ×2; neighbours 6 O at 1.99–2.07 Å
Mn ×2; neighbours 6 O at 1.85–1.96 Å
Mn ×2; neighbours 6 O at 1.89–1.93 Å
Co ×2; neighbours 6 O at 1.88–1.95 Å
Co ×2; neighbours 6 O at 1.88–1.96 Å
Co ×2; neighbours 6 O at 1.90–1.92 Å
Co ×2; neighbours 6 O at 1.89–1.96 Å
Co ×2; neighbours 6 O at 1.91 Å
O ×4; neighbours 1 Mn at 1.85 Å, 1 Co at 1.93 Å, 4 Li at 2.00–2.07 Å
O ×4; neighbours 1 Mn at 1.90 Å, 2 Co at 1.91–1.95 Å, 3 Li at 2.10–2.19 Å
O ×4; neighbours 2 Co at 1.88 Å, 4 Li at 1.93–2.02 Å
O ×4; neighbours 2 Co at 1.92 Å, 1 Mn at 1.93 Å, 3 Li at 2.10–2.17 Å
O ×4; neighbours 2 Co at 1.88–1.92 Å, 4 Li at 1.95–1.99 Å
O ×4; neighbours 2 Co at 1.90 Å, 1 Mn at 1.96 Å, 3 Li at 2.09–2.23 Å
O ×4; neighbours 1 Mn at 1.89 Å, 2 Co at 1.92–1.96 Å, 3 Li at 2.08–2.17 Å
O ×4; neighbours 1 Mn at 1.91 Å, 2 Co at 1.91–1.96 Å, 3 Li at 2.08–2.18 Å
Volume 255.8 Å³ per formula unit, formation energy −1402 kcal/mol

Na2RuCPO7
Space group P2_1/m (No. 11), 24 atoms in the conventional cell
Cell: a = 5.109 Å, b = 6.459 Å, c = 8.921 Å, β = 91.90 °
Na ×4; neighbours 7 O at 2.24–3.01 Å
P ×2; neighbours 4 O at 1.53 Å
Ru ×2; neighbours 6 O at 2.02–2.16 Å
C ×2; neighbours 3 O at 1.23–1.33 Å
O ×2; neighbours 1 C at 1.23 Å, 2 Na at 2.24 Å
O ×2; neighbours 1 C at 1.30 Å, 1 Ru at 2.03 Å, 2 Na at 2.48 Å
O ×2; neighbours 1 C at 1.33 Å, 1 Ru at 2.02 Å, 2 Na at 2.27 Å
O ×4; neighbours 1 P at 1.54 Å, 1 Ru at 2.02 Å, 2 Na at 2.37–3.01 Å
O ×2; neighbours 1 P at 1.53 Å, 1 Ru at 2.06 Å, 2 Na at 2.43 Å
O ×2; neighbours 1 P at 1.54 Å, 1 Ru at 2.16 Å, 2 Na at 2.53 Å
Volume 147.1 Å³ per formula unit, formation energy −528 kcal/mol

PrEr3S6
Space group P2_1/m (No. 11), 20 atoms in the conventional cell
Cell: a = 10.914 Å, b = 3.949 Å, c = 11.215 Å, β = 108.52 °
Pr ×2; neighbours 8 S at 2.89–3.02 Å
Er ×2; neighbours 7 S at 2.68–2.88 Å
Er ×2; neighbours 6 S at 2.64–2.74 Å
Er ×2; neighbours 6 S at 2.63–2.76 Å
S ×2; neighbours 4 Er at 2.64–2.84 Å
S ×2; neighbours 3 Er at 2.63–2.68 Å, 1 Pr at 2.94 Å
S ×2; neighbours 4 Er at 2.66–2.74 Å
S ×2; neighbours 3 Er at 2.70–2.76 Å, 2 Pr at 3.02 Å
S ×2; neighbours 3 Er at 2.74–2.83 Å, 2 Pr at 3.00 Å
S ×2; neighbours 2 Er at 2.88 Å, 3 Pr at 2.89–2.92 Å
Volume 229.1 Å³ per formula unit, formation energy −559 kcal/mol

ErMn6Ga6
Space group Fmmm (No. 69), 52 atoms in the conventional cell
Cell: a = 4.920 Å, b = 12.570 Å, c = 12.975 Å
Er ×4; neighbours 8 Mn at 3.19–3.37 Å, 12 Ga at 3.25–3.47 Å
Mn ×8; neighbours 6 Mn at 2.46–2.75 Å, 4 Ga at 2.50 Å, 2 Er at 3.37 Å
Mn ×16; neighbours 6 Ga at 2.66–2.83 Å, 7 Mn at 2.66–3.12 Å, 1 Er at 3.19 Å
Ga ×16; neighbours 6 Mn at 2.50–2.83 Å, 3 Ga at 2.65–2.93 Å, 2 Er at 3.25 Å
Ga ×8; neighbours 6 Ga at 2.46–2.65 Å, 4 Mn at 2.72 Å, 2 Er at 3.47 Å
Volume 200.6 Å³ per formula unit, formation energy −57 kcal/mol

ZrFe6Sn6
Space group P6/mmm (No. 191), 13 atoms in the conventional cell
Cell: a = 5.336 Å, c = 8.836 Å
Zr ×1; neighbours 8 Sn at 2.93–3.08 Å, 12 Fe at 3.45 Å
Fe ×6; neighbours 4 Fe at 2.67 Å, 6 Sn at 2.67–2.77 Å, 2 Zr at 3.45 Å
Sn ×2; neighbours 6 Fe at 2.77 Å, 1 Zr at 2.93 Å, 7 Sn at 2.97–3.42 Å
Sn ×2; neighbours 6 Fe at 2.67 Å, 3 Sn at 3.08 Å, 3 Zr at 3.08 Å
Sn ×2; neighbours 6 Fe at 2.71 Å, 9 Sn at 3.08–3.42 Å
Volume 217.9 Å³ per formula unit, formation energy −38 kcal/mol
Same arrangement of atoms: HfMn6Sn6, LuMn6Sn6, LuFe6Sn6, TmFe6Sn6

LiNiS2O8
Space group Pc (No. 7), 96 atoms in the conventional cell
Cell: a = 9.078 Å, b = 8.751 Å, c = 13.222 Å, β = 90.50 °
Li ×2; neighbours 6 O at 1.92–2.29 Å
Li ×2; neighbours 5 O at 1.88–2.18 Å
Li ×2; neighbours 6 O at 1.89–2.39 Å
Li ×2; neighbours 6 O at 1.99–2.26 Å
Ni ×2; neighbours 6 O at 1.86–2.21 Å
Ni ×2; neighbours 6 O at 1.85–2.03 Å
Ni ×2; neighbours 6 O at 1.86–2.05 Å
Ni ×2; neighbours 6 O at 2.01–2.09 Å
S ×2; neighbours 4 O at 1.45–1.52 Å
S ×2; neighbours 4 O at 1.43–1.51 Å
S ×2; neighbours 4 O at 1.43–1.53 Å
S ×2; neighbours 4 O at 1.45–1.50 Å
S ×2; neighbours 4 O at 1.43–1.52 Å
S ×2; neighbours 4 O at 1.44–1.50 Å
S ×2; neighbours 4 O at 1.43–1.52 Å
S ×2; neighbours 4 O at 1.44–1.52 Å
O ×2; neighbours 1 S at 1.47 Å, 1 Li at 2.05 Å, 1 Ni at 2.06 Å
O ×2; neighbours 1 S at 1.44 Å, 1 Li at 1.92 Å
O ×2; neighbours 1 S at 1.47 Å, 1 Ni at 2.05 Å, 1 Li at 2.29 Å
O ×2; neighbours 1 S at 1.52 Å, 1 Ni at 1.90 Å, 1 Li at 2.13 Å
O ×2; neighbours 1 S at 1.48 Å, 1 Ni at 2.01 Å, 1 Li at 2.19 Å
O ×2; neighbours 1 S at 1.51 Å, 1 Ni at 1.86 Å
O ×2; neighbours 1 S at 1.47 Å, 1 Ni at 1.93 Å
O ×2; neighbours 1 S at 1.43 Å, 1 Li at 1.90 Å
O ×2; neighbours 1 S at 1.43 Å, 1 Li at 1.93 Å
O ×2; neighbours 1 S at 1.45 Å, 1 Ni at 2.21 Å
O ×2; neighbours 1 S at 1.53 Å, 1 Ni at 1.85 Å
O ×2; neighbours 1 S at 1.48 Å, 1 Ni at 1.89 Å
O ×2; neighbours 1 S at 1.47 Å, 1 Ni at 2.01 Å, 1 Li at 2.18 Å
O ×2; neighbours 1 S at 1.46 Å, 1 Ni at 2.01 Å
O ×2; neighbours 1 S at 1.43 Å, 1 Li at 1.88 Å
O ×2; neighbours 1 S at 1.45 Å, 1 Ni at 2.03 Å
O ×2; neighbours 1 S at 1.49 Å, 1 Ni at 1.95 Å, 1 Li at 2.16 Å
O ×2; neighbours 1 S at 1.50 Å
O ×2; neighbours 1 S at 1.48 Å, 1 Ni at 2.03 Å, 1 Li at 2.39 Å
O ×2; neighbours 1 S at 1.52 Å, 1 Ni at 1.86 Å
O ×2; neighbours 1 S at 1.46 Å, 1 Ni at 2.03 Å, 1 Li at 2.17 Å
O ×2; neighbours 1 S at 1.50 Å, 1 Ni at 1.88 Å, 1 Li at 2.13 Å
O ×2; neighbours 1 S at 1.48 Å, 1 Li at 2.00 Å, 1 Ni at 2.09 Å
O ×2; neighbours 1 S at 1.44 Å, 2 Li at 1.99–2.29 Å
O ×2; neighbours 1 S at 1.43 Å, 1 Li at 1.89 Å
O ×2; neighbours 1 S at 1.47 Å, 1 Ni at 2.05 Å
O ×2; neighbours 1 S at 1.45 Å, 1 Ni at 2.01 Å
O ×2; neighbours 1 S at 1.52 Å, 1 Ni at 1.88 Å, 1 Li at 2.28 Å
O ×2; neighbours 1 S at 1.49 Å, 1 Li at 2.00 Å, 1 Ni at 2.07 Å
O ×2; neighbours 1 S at 1.52 Å, 1 Ni at 1.90 Å, 1 Li at 2.26 Å
O ×2; neighbours 1 S at 1.45 Å, 2 Li at 1.97–2.03 Å
O ×2; neighbours 1 S at 1.50 Å, 1 Ni at 2.01 Å, 1 Li at 2.02 Å
Volume 131.3 Å³ per formula unit, formation energy −421 kcal/mol

Li7Mn5O12
Space group C2/m (No. 12), 48 atoms in the conventional cell
Cell: a = 14.936 Å, b = 2.808 Å, c = 10.339 Å, β = 106.33 °
Li ×2; neighbours 6 O at 2.02–2.09 Å
Li ×4; neighbours 6 O at 1.97–2.17 Å
Li ×4; neighbours 5 O at 2.01–2.08 Å
Li ×4; neighbours 6 O at 2.04–2.48 Å
Mn ×4; neighbours 6 O at 1.78–2.13 Å, 2 Mn at 2.81 Å
Mn ×4; neighbours 6 O at 1.93–2.25 Å, 2 Mn at 2.81 Å
Mn ×2; neighbours 6 O at 1.93–2.26 Å, 2 Mn at 2.81 Å
O ×4; neighbours 3 Mn at 1.91–2.16 Å, 3 Li at 2.00–2.17 Å
O ×4; neighbours 3 Mn at 1.93–2.13 Å, 2 Li at 2.08 Å
O ×4; neighbours 1 Mn at 1.78 Å, 5 Li at 1.97–2.04 Å
O ×4; neighbours 3 Mn at 1.93–2.25 Å, 3 Li at 2.06–2.48 Å
O ×4; neighbours 3 Mn at 1.93–2.26 Å, 3 Li at 2.11–2.15 Å
O ×4; neighbours 2 Mn at 1.91 Å, 4 Li at 2.01–2.09 Å
Volume 208.0 Å³ per formula unit, formation energy −1201 kcal/mol


Crystal structures of NdPu3 (±7 meV/atom)

a) I4/mmm, 111.9 Å³ per formula unit, energy above the lowest 0 meV/atom
   Nd: 14 Pu at 3.40–4.83 Å, 4 Nd at 4.81 Å
   Pu: 8 Pu at 3.40 Å, 4 Nd at 3.41 Å
   Pu: 6 Nd at 3.40–4.83 Å, 8 Pu at 3.41 Å
b) Cmcm, 113.5 Å³ per formula unit, energy above the lowest 12 meV/atom
   Nd: 12 Pu at 3.43 Å, 6 Nd at 4.82–4.85 Å
   Pu: 8 Pu at 3.35–3.53 Å, 4 Nd at 3.43 Å
   Pu: 8 Pu at 3.36–3.51 Å, 4 Nd at 3.44 Å


Relaxed crystal structures (±1.5 kcal/mol per atom)

PuNi2Si2
Space group I4/mmm (No. 139), 10 atoms in the conventional cell
Cell: a = 3.927 Å, c = 9.661 Å
Pu ×2 at 0.5000 0.5000 0.5000
Si ×4 at 0.5000 0.5000 0.1247
Ni ×4 at 0.5000 0.0000 0.2500
Volume 74.5 Å³ per formula unit, formation energy -87 kcal/mol
Same arrangement of atoms: ThNi2Si2, HoPd2Ge2, ThCu2Si2, LaPt2Ge2

Na4XeO14
Space group P2_1/c (No. 14), 76 atoms in the conventional cell
Cell: a = 8.780 Å, b = 13.021 Å, c = 12.861 Å, β = 123.16 °
Na ×4 at 0.7074 0.9696 0.6762
Na ×4 at 0.4908 0.9938 0.1174
Na ×4 at 0.2055 0.7386 0.8874
Na ×4 at 0.5975 0.2420 0.2948
Xe ×4 at 0.9062 0.7358 0.4977
O ×4 at 0.5628 0.7324 0.5221
O ×4 at 0.1271 0.7902 0.5249
O ×4 at 0.0293 0.9895 0.6203
O ×4 at 0.2936 0.9081 0.1875
O ×4 at 0.8940 0.4521 0.6341
O ×4 at 0.3507 0.5264 0.0932
O ×4 at 0.9842 0.8785 0.7984
O ×4 at 0.5392 0.0722 0.2947
O ×4 at 0.2789 0.9201 0.9156
O ×4 at 0.6304 0.0668 0.4939
O ×4 at 0.5975 0.8282 0.9488
O ×4 at 0.4154 0.3151 0.3806
O ×4 at 0.8702 0.5591 0.8197
O ×4 at 0.7333 0.3566 0.2338
Volume 307.7 Å³ per formula unit, formation energy -162 kcal/mol

MgBe2B
Space group R3m (No. 160), 12 atoms in the conventional cell
Cell: a = 3.338 Å, c = 13.324 Å
Mg ×3 at 0.6667 0.3333 0.5779
Be ×3 at 0.6667 0.3333 0.3874
Be ×3 at 0.3333 0.6667 0.4403
B ×3 at 0.0000 0.0000 0.4278
Volume 42.9 Å³ per formula unit, formation energy 1 kcal/mol

EuIrO3
Space group Pm-3m (No. 221), 5 atoms in the conventional cell
Cell: a = 3.943 Å
Eu ×1 at 0.5000 0.5000 0.5000
Ir ×1 at 0.0000 0.0000 0.0000
O ×3 at 0.0000 0.0000 0.5000
Volume 61.3 Å³ per formula unit, formation energy -197 kcal/mol
Same arrangement of atoms: Sr3AsN, CsInF3, LiCaO3, AlUO3


Median bond lengths in relaxed crystals

bond,neighbours,"average length, median (Å)","average length, middle 80% (Å)",crystals,example
Pu(V)–O,6,2.11,2.10–2.13,5,NaPuO3


Mixtures of solids and their lowest-energy products at 0 K

PuO2 + SnO2: no products of lower energy found
TlBr3 + 2 Ag ⟶ 2 AgBr + TlBr   -36 ± 3 kcal/mol
LaF3 + Sn: no products of lower energy found
AsBr3 + Ce ⟶ As + CeBr3   -162 ± 2 kcal/mol


Median bond lengths in relaxed crystals

{"bond": "Pu–O", "neighbours": "6", "average length, median (Å)": "2.17", "average length, middle 80% (Å)": "2.04–2.37", "crystals": "29", "example": "K2PuO4"}
{"bond": "Pu–O", "neighbours": "7", "average length, median (Å)": "2.32", "average length, middle 80% (Å)": "2.30–2.46", "crystals": "4", "example": "Pu2O3"}
{"bond": "Pu–O", "neighbours": "8", "average length, median (Å)": "2.35", "average length, middle 80% (Å)": "2.33–2.40", "crystals": "10", "example": "PuPaO4"}
{"bond": "Pu–O", "neighbours": "12", "average length, median (Å)": "2.67", "average length, middle 80% (Å)": "2.40–2.75", "crystals": "5", "example": "NiPuO3"}


Numbers of O neighbours of Pu, 87 sites with O alone

{"neighbours": "5", "share": "3%"}
{"neighbours": "6", "share": "45%"}
{"neighbours": "7", "share": "15%"}
{"neighbours": "8", "share": "21%"}
{"neighbours": "9", "share": "9%"}
{"neighbours": "12", "share": "6%"}
{"neighbours": "other", "share": "1%"}


Crystal structures of Pu2O3 (±0.8 kcal/mol)

a) Ia-3, 82.6 Å³ per formula unit, energy above the lowest 0.0 kcal/mol
   Pu: 6 O at 2.31–2.42 Å
   Pu: 6 O at 2.36 Å
   O: 4 Pu at 2.31–2.42 Å
b) Pn-3m, 78.2 Å³ per formula unit, energy above the lowest 19.8 kcal/mol
   Pu: 6 O at 2.33 Å
   O: 4 Pu at 2.33 Å
c) P-3m1, 73.9 Å³ per formula unit, energy above the lowest 2.4 kcal/mol
   Pu: 7 O at 2.30–2.62 Å
   O: 6 Pu at 2.62 Å
   O: 4 Pu at 2.30–2.37 Å
d) P-4m2, 81.1 Å³ per formula unit, energy above the lowest 12.8 kcal/mol
   Pu: 6 O at 2.30–2.42 Å
   O: 4 Pu at 2.30 Å
   O: 4 Pu at 2.30 Å
   O: 4 Pu at 2.42 Å